Relaxed crystal structures (calculated, ±0.03 eV/atom)

Li4CoCr3P4O16
Space group Pm (No. 6), 28 atoms in the conventional cell
Cell: a = 4.683 Å, b = 6.153 Å, c = 10.052 Å, β = 90.51 °
Li ×2 at 0.0066 0.7518 0.0001; neighbours 6 O at 2.10–2.22 Å
Li ×2 at 0.4961 0.2466 0.4992; neighbours 6 O at 2.09–2.23 Å
Cr ×1 at 0.4505 0.0000 0.7833; neighbours 6 O at 2.04–2.33 Å
Cr ×1 at 0.5516 0.5000 0.2181; neighbours 6 O at 2.02–2.35 Å
Cr ×1 at 0.9488 0.5000 0.7153; neighbours 6 O at 2.03–2.34 Å
Co ×1 at 0.0302 0.0000 0.2799; neighbours 6 O at 2.04–2.19 Å
P ×1 at 0.0851 0.5000 0.4063; neighbours 4 O at 1.53–1.55 Å
P ×1 at 0.4177 0.5000 0.9068; neighbours 4 O at 1.53 Å
P ×1 at 0.5878 0.0000 0.0938; neighbours 4 O at 1.52–1.55 Å
P ×1 at 0.9111 0.0000 0.5921; neighbours 4 O at 1.53 Å
O ×1 at 0.1976 0.5000 0.5509; neighbours 1 P at 1.54 Å, 1 Cr at 2.03 Å, 2 Li at 2.16 Å
O ×2 at 0.2162 0.7023 0.3388; neighbours 1 P at 1.55 Å, 1 Li at 2.09 Å, 1 Co at 2.11 Å, 1 Cr at 2.35 Å
O ×1 at 0.2376 0.0000 0.5999; neighbours 1 P at 1.53 Å, 1 Cr at 2.09 Å, 2 Li at 2.19 Å
O ×1 at 0.2630 0.0000 0.0988; neighbours 1 P at 1.52 Å, 1 Co at 2.13 Å, 2 Li at 2.18 Å
O ×2 at 0.2816 0.6995 0.8393; neighbours 1 P at 1.54 Å, 2 Cr at 2.09–2.34 Å, 1 Li at 2.10 Å
O ×1 at 0.3092 0.5000 0.0513; neighbours 1 P at 1.54 Å, 1 Cr at 2.02 Å, 2 Li at 2.16 Å
O ×1 at 0.7000 0.0000 0.9500; neighbours 1 P at 1.54 Å, 1 Cr at 2.04 Å, 2 Li at 2.15 Å
O ×2 at 0.7275 0.1973 0.1641; neighbours 1 P at 1.55 Å, 1 Cr at 2.11 Å, 1 Li at 2.14 Å, 1 Co at 2.19 Å
O ×1 at 0.7437 0.5000 0.8994; neighbours 1 P at 1.53 Å, 1 Cr at 2.09 Å, 2 Li at 2.22 Å
O ×1 at 0.7586 0.5000 0.3997; neighbours 1 P at 1.53 Å, 1 Cr at 2.06 Å, 2 Li at 2.23 Å
O ×2 at 0.7791 0.1993 0.6612; neighbours 1 P at 1.54 Å, 2 Cr at 2.08–2.33 Å, 1 Li at 2.11 Å
O ×1 at 0.7931 0.0000 0.4488; neighbours 1 P at 1.54 Å, 1 Co at 2.04 Å, 2 Li at 2.12 Å
Volume 289.6 Å³ per formula unit, formation energy -2.423 eV/atom

Li6Co3CrP6O24
Space group P1 (No. 1), 40 atoms in the conventional cell
Cell: a = 8.176 Å, b = 8.209 Å, c = 8.798 Å, α = 62.61 °, β = 63.08 °, γ = 60.34 °
Li ×1 at 0.0701 0.7425 0.8689; neighbours 4 O at 1.91–2.05 Å
Li ×1 at 0.3172 0.0839 0.8610; neighbours 4 O at 1.89–2.06 Å
Li ×1 at 0.7440 0.4444 0.6403; neighbours 4 O at 1.94–2.40 Å
Li ×1 at 0.6614 0.9393 0.1370; neighbours 4 O at 1.90–2.03 Å
Li ×1 at 0.9045 0.2803 0.1317; neighbours 4 O at 1.94–2.04 Å
Li ×1 at 0.2381 0.5705 0.3628; neighbours 4 O at 1.97–2.26 Å
Cr ×1 at 0.8411 0.8657 0.4332; neighbours 6 O at 1.91–2.01 Å
Co ×1 at 0.1365 0.1529 0.5655; neighbours 6 O at 1.84–2.03 Å
Co ×1 at 0.3426 0.3575 0.9548; neighbours 6 O at 1.94–2.08 Å
Co ×1 at 0.6372 0.6658 0.0422; neighbours 6 O at 1.93–2.05 Å
P ×1 at 0.4541 0.7583 0.7463; neighbours 4 O at 1.52–1.55 Å
P ×1 at 0.7378 0.0501 0.7519; neighbours 4 O at 1.50–1.56 Å
P ×1 at 0.0286 0.4683 0.7535; neighbours 4 O at 1.52 Å
P ×1 at 0.9491 0.5532 0.2453; neighbours 4 O at 1.52–1.54 Å
P ×1 at 0.2400 0.9731 0.2483; neighbours 4 O at 1.52–1.55 Å
P ×1 at 0.5230 0.2651 0.2537; neighbours 4 O at 1.51–1.55 Å
O ×1 at 0.5011 0.2119 0.1183; neighbours 1 P at 1.55 Å, 1 Li at 1.92 Å, 1 Co at 1.94 Å
O ×1 at 0.1466 0.5385 0.0966; neighbours 1 P at 1.54 Å, 1 Co at 1.97 Å, 1 Li at 2.05 Å
O ×1 at 0.2438 0.8861 0.7348; neighbours 1 P at 1.53 Å, 1 Li at 1.91 Å, 1 Co at 2.02 Å
O ×1 at 0.1921 0.1636 0.0904; neighbours 1 P at 1.55 Å, 2 Li at 1.97–2.06 Å, 1 Co at 2.08 Å
O ×1 at 0.4874 0.5394 0.8050; neighbours 1 P at 1.54 Å, 1 Li at 1.94 Å, 1 Co at 1.97 Å
O ×1 at 0.6074 0.7965 0.5665; neighbours 1 P at 1.52 Å, 1 Cr at 1.94 Å, 1 Li at 2.40 Å
O ×1 at 0.8612 0.1601 0.7208; neighbours 1 P at 1.53 Å, 1 Li at 1.94 Å, 1 Co at 2.02 Å
O ×1 at 0.5187 0.1789 0.8054; neighbours 1 P at 1.54 Å, 1 Li at 1.94 Å, 1 Co at 1.98 Å
O ×1 at 0.1635 0.5077 0.7994; neighbours 1 P at 1.54 Å, 1 Li at 1.97 Å, 1 Co at 2.00 Å
O ×1 at 0.9740 0.4088 0.4264; neighbours 1 P at 1.52 Å, 1 Li at 1.98 Å, 1 Co at 2.01 Å
O ×1 at 0.8577 0.7630 0.2572; neighbours 1 P at 1.54 Å, 1 Li at 1.90 Å, 1 Cr at 2.01 Å
O ×1 at 0.1919 0.0256 0.4122; neighbours 1 P at 1.52 Å, 1 Co at 1.84 Å
O ×1 at 0.7904 0.9990 0.5880; neighbours 1 P at 1.50 Å, 1 Cr at 1.91 Å
O ×1 at 0.1225 0.2591 0.7403; neighbours 1 P at 1.53 Å, 1 Li at 1.89 Å, 1 Co at 2.03 Å
O ×1 at 0.9975 0.6130 0.5734; neighbours 1 P at 1.52 Å, 1 Cr at 1.98 Å, 1 Li at 2.01 Å
O ×1 at 0.8147 0.5169 0.1963; neighbours 1 P at 1.53 Å, 1 Li at 1.96 Å, 1 Co at 1.99 Å
O ×1 at 0.4570 0.8436 0.1966; neighbours 1 P at 1.53 Å, 1 Li at 1.95 Å, 1 Co at 2.01 Å
O ×1 at 0.1126 0.8636 0.2871; neighbours 1 P at 1.53 Å, 1 Cr at 1.99 Å, 1 Li at 2.00 Å
O ×1 at 0.3655 0.2383 0.4315; neighbours 1 P at 1.51 Å, 1 Co at 1.98 Å, 1 Li at 2.26 Å
O ×1 at 0.4966 0.4826 0.1907; neighbours 1 P at 1.53 Å, 1 Co at 1.96 Å, 1 Li at 1.97 Å
O ×1 at 0.7831 0.8592 0.9118; neighbours 1 P at 1.56 Å, 2 Li at 1.97–2.03 Å, 1 Co at 2.05 Å
O ×1 at 0.7320 0.1313 0.2695; neighbours 1 P at 1.54 Å, 1 Li at 1.94 Å, 1 Cr at 1.99 Å
O ×1 at 0.8326 0.4809 0.9030; neighbours 1 P at 1.54 Å, 1 Co at 1.97 Å, 1 Li at 2.04 Å
O ×1 at 0.4759 0.8106 0.8824; neighbours 1 P at 1.55 Å, 1 Li at 1.92 Å, 1 Co at 1.93 Å
Volume 435.7 Å³ per formula unit, formation energy -2.310 eV/atom